Relaxed crystal structure (calculated, from a machine-learned potential, ±0.05 eV/atom)

### Ni2Ce3B2N3
Space group I4/mmm (No. 139), 20 atoms in the conventional cell
Cell: a = 3.567 Å, c = 20.241 Å
Ce ×4 at 0.0000 0.0000 0.6266; neighbours 5 N at 2.53–2.56 Å, 4 Ni at 3.07 Å
Ce ×2 at 0.5000 0.5000 0.5000; neighbours 6 N at 2.41–2.52 Å
Ni ×4 at 0.5000 0.0000 0.7500; neighbours 4 B at 2.15 Å, 4 Ni at 2.52 Å, 4 Ce at 3.07 Å
B ×4 at 0.0000 0.0000 0.8089; neighbours 1 N at 1.46 Å, 4 Ni at 2.15 Å
N ×4 at 0.0000 0.0000 0.8811; neighbours 1 B at 1.46 Å, 5 Ce at 2.41–2.53 Å
N ×2 at 0.5000 0.5000 0.0000; neighbours 6 Ce at 2.52–2.56 Å
Volume 128.8 Å³ per formula unit, formation energy -1.181 eV/atom

---

Relaxed crystal structures

### Li7Co3Mn2O12
Space group Cm (No. 8), 48 atoms in the conventional cell
Cell: a = 4.974 Å, b = 2.799 Å, c = 28.848 Å, β = 91.26 °
Li ×2 at 0.1831 0.5000 0.9160; neighbours 6 O at 1.97–2.27 Å
Li ×2 at 0.4847 0.5000 0.7458; neighbours 6 O at 2.01–2.28 Å
Li ×2 at 0.3146 0.0000 0.5822; neighbours 6 O at 2.04–2.13 Å
Li ×2 at 0.1854 0.5000 0.4119; neighbours 6 O at 2.07–2.14 Å
Li ×2 at 0.0040 0.0000 0.2519; neighbours 6 O at 2.07–2.13 Å
Li ×2 at 0.3235 0.0000 0.0919; neighbours 6 O at 2.07–2.13 Å
Li ×2 at 0.3345 0.0000 0.8322; neighbours 6 O at 2.10–2.12 Å
Mn ×2 at 0.0040 0.0000 0.0074; neighbours 6 O at 1.90–2.13 Å, 2 Mn at 2.80 Å
Mn ×2 at 0.4992 0.5000 0.4963; neighbours 6 O at 1.91–2.18 Å, 2 Mn at 2.80 Å
Co ×2 at 0.1552 0.5000 0.6608; neighbours 6 O at 1.90–1.94 Å
Co ×2 at 0.3465 0.0000 0.3317; neighbours 6 O at 1.92–1.93 Å
Co ×2 at 0.1627 0.5000 0.1717; neighbours 6 O at 1.92–1.93 Å
O ×2 at 0.3581 0.0000 0.9702; neighbours 3 Mn at 1.90–2.08 Å, 3 Li at 2.26 Å
O ×2 at 0.1615 0.5000 0.7864; neighbours 6 Li at 2.01–2.12 Å
O ×2 at 0.4823 0.5000 0.6253; neighbours 3 Co at 1.93–1.94 Å, 3 Li at 2.04–2.09 Å
O ×2 at 0.3658 0.0000 0.4564; neighbours 3 Mn at 1.92–2.18 Å, 3 Li at 2.07–2.09 Å
O ×2 at 0.1735 0.5000 0.2967; neighbours 3 Co at 1.92 Å, 3 Li at 2.07–2.11 Å
O ×2 at 0.4897 0.5000 0.1368; neighbours 3 Co at 1.92 Å, 3 Li at 2.07–2.13 Å
O ×2 at 0.0080 0.0000 0.8780; neighbours 6 Li at 1.97–2.12 Å
O ×2 at 0.3283 0.0000 0.6947; neighbours 3 Co at 1.90 Å, 3 Li at 2.17–2.28 Å
O ×2 at 0.1338 0.5000 0.5356; neighbours 3 Mn at 1.91–2.16 Å, 3 Li at 2.10–2.13 Å
O ×2 at 0.0196 0.0000 0.3666; neighbours 3 Co at 1.92 Å, 3 Li at 2.07–2.14 Å
O ×2 at 0.3357 0.0000 0.2066; neighbours 3 Co at 1.92 Å, 3 Li at 2.08–2.13 Å
O ×2 at 0.1465 0.5000 0.0470; neighbours 3 Mn at 1.93–2.13 Å, 3 Li at 2.09 Å
Volume 200.8 Å³ per formula unit, formation energy -1.789 eV/atom

---

### GdAs
Space group Fm-3m (No. 225), 8 atoms in the conventional cell
Cell: a = 5.837 Å
Gd ×4 at 0.5000 0.0000 0.0000; neighbours 6 As at 2.92 Å, 12 Gd at 4.13 Å
As ×4 at 0.5000 0.5000 0.0000; neighbours 6 Gd at 2.92 Å
Volume 49.7 Å³ per formula unit, formation energy -1.731 eV/atom
Same arrangement of atoms: DyAs, CeTe, PuP, VH

---

### Cu3Zn
Space group P-6m2 (No. 187), 4 atoms in the conventional cell
Cell: a = 2.594 Å, c = 8.379 Å
Zn ×1 at 0.3333 0.6667 0.5000; neighbours 6 Zn at 2.59 Å, 6 Cu at 2.61 Å
Cu ×1 at 0.3333 0.6667 0.0000; neighbours 12 Cu at 2.54–2.59 Å
Cu ×2 at 0.0000 0.0000 0.7548; neighbours 9 Cu at 2.54–2.59 Å, 3 Zn at 2.61 Å
Volume 48.8 Å³ per formula unit, formation energy -0.026 eV/atom
Same arrangement of atoms: AgCd3, Mg3Y, MgSn3, Co3Ni

---

### NiI2O6
Space group P-3 (No. 147), 9 atoms in the conventional cell
Cell: a = 5.758 Å, c = 4.061 Å
Ni ×1 at 0.0000 0.0000 0.0000; neighbours 6 O at 2.13 Å
I ×2 at 0.6667 0.3333 0.9773; neighbours 3 O at 1.85 Å, 3 I at 3.33 Å
O ×6 at 0.3724 0.0947 0.2215; neighbours 1 I at 1.85 Å, 1 Ni at 2.13 Å
Volume 116.6 Å³ per formula unit, formation energy -0.482 eV/atom

---

### Li9Mn7O16
Space group P-1 (No. 2), 32 atoms in the conventional cell
Cell: a = 2.942 Å, b = 9.744 Å, c = 10.000 Å, α = 77.72 °, β = 87.82 °, γ = 85.26 °
Li ×2 at 0.9893 0.4910 0.7637; neighbours 6 O at 2.01–2.38 Å
Li ×2 at 0.4931 0.2496 0.3737; neighbours 6 O at 2.02–2.16 Å
Li ×1 at 0.0000 0.0000 0.0000; neighbours 6 O at 2.05–2.41 Å
Li ×2 at 0.5374 0.2597 0.8807; neighbours 6 O at 1.97–2.38 Å
Li ×1 at 0.0000 0.0000 0.5000; neighbours 6 O at 2.10–2.13 Å
Li ×1 at 0.5000 0.5000 0.0000; neighbours 6 O at 2.01–2.17 Å
Mn ×2 at 0.9811 0.7396 0.8803; neighbours 6 O at 1.78–2.03 Å
Mn ×1 at 0.5000 0.5000 0.5000; neighbours 6 O at 1.91–2.22 Å, 2 Mn at 2.82 Å
Mn ×2 at 0.4779 0.9957 0.7484; neighbours 6 O at 1.90–2.23 Å, 1 Mn at 2.80 Å
Mn ×2 at 0.0068 0.7511 0.3723; neighbours 6 O at 1.92–2.24 Å, 2 Mn at 2.80 Å
O ×2 at 0.5152 0.6405 0.8214; neighbours 2 Mn at 1.92 Å, 4 Li at 2.01–2.38 Å
O ×2 at 0.9673 0.3717 0.4492; neighbours 3 Mn at 1.91–2.22 Å, 3 Li at 2.09–2.27 Å
O ×2 at 0.5440 0.1371 0.0759; neighbours 3 Mn at 1.95–2.03 Å, 3 Li at 2.05–2.41 Å
O ×2 at 0.9539 0.8717 0.6980; neighbours 3 Mn at 1.90–2.17 Å, 3 Li at 2.08–2.12 Å
O ×2 at 0.0101 0.3642 0.9503; neighbours 1 Mn at 1.78 Å, 5 Li at 1.97–2.17 Å
O ×2 at 0.4623 0.1227 0.5726; neighbours 3 Mn at 1.92–2.22 Å, 3 Li at 2.10–2.13 Å
O ×2 at 0.9885 0.8789 0.1949; neighbours 3 Mn at 1.91–2.23 Å, 3 Li at 2.05–2.38 Å
O ×2 at 0.4722 0.6219 0.3193; neighbours 3 Mn at 1.92–2.24 Å, 3 Li at 2.09–2.11 Å
Volume 279.1 Å³ per formula unit, formation energy -2.168 eV/atom

---

### CaBi2O4
Space group P2_1/c (No. 14), 28 atoms in the conventional cell
Cell: a = 6.349 Å, b = 11.632 Å, c = 8.869 Å, β = 132.67 °
Ca ×4 at 0.2973 0.2605 0.5409; neighbours 6 O at 2.32–2.71 Å
Bi ×4 at 0.3002 0.5956 0.9915; neighbours 5 O at 2.11–2.65 Å
Bi ×4 at 0.2582 0.9074 0.0150; neighbours 3 O at 2.07–2.11 Å
O ×4 at 0.5905 0.7096 0.6563; neighbours 2 Bi at 2.07–2.65 Å, 2 Ca at 2.32–2.34 Å
O ×4 at 0.1701 0.8308 0.1828; neighbours 2 Bi at 2.11–2.42 Å, 2 Ca at 2.33–2.71 Å
O ×4 at 0.3033 0.4185 0.9287; neighbours 2 Bi at 2.11–2.14 Å, 1 Ca at 2.32 Å
O ×4 at 0.4871 0.0562 0.1881; neighbours 2 Bi at 2.11–2.21 Å, 1 Ca at 2.36 Å
Volume 120.4 Å³ per formula unit, formation energy -1.773 eV/atom